# Relaxed crystal structures (computed, machine-learned potential, ±0.03 eV/atom)

### Er2MnS4
Space group Cmc2_1 (No. 36), 28 atoms in the conventional cell
Cell: a = 3.745 Å, b = 12.331 Å, c = 12.721 Å
Er ×4 at 0.0000 0.1178 0.7856; neighbours 7 S at 2.68–2.95 Å
Er ×4 at 0.0000 0.3606 0.5827; neighbours 6 S at 2.66–2.72 Å
Mn ×4 at 0.0000 0.3746 0.9466; neighbours 6 S at 2.54–2.64 Å
S ×4 at 0.5000 0.2103 0.6369; neighbours 1 Mn at 2.64 Å, 4 Er at 2.72–2.90 Å
S ×4 at 0.0000 0.0150 0.9947; neighbours 2 Mn at 2.62 Å, 3 Er at 2.67–2.95 Å
S ×4 at 0.5000 0.2379 0.8952; neighbours 2 Mn at 2.60 Å, 3 Er at 2.68–2.77 Å
S ×4 at 0.0000 0.4633 0.7662; neighbours 1 Mn at 2.54 Å, 3 Er at 2.66–2.68 Å
Volume 146.9 Å³ per formula unit, formation energy -2.028 eV/atom

### LiFe2OF3
Space group P1 (No. 1), 28 atoms in the conventional cell
Cell: a = 5.852 Å, b = 5.854 Å, c = 9.019 Å, α = 91.28 °, β = 90.14 °, γ = 99.25 °
Li ×1 at 0.7707 0.9847 0.0179; neighbours 1 O at 1.89 Å, 5 F at 1.97–2.31 Å
Li ×1 at 0.2062 0.0214 0.5034; neighbours 4 F at 1.90–2.32 Å, 2 O at 2.00–2.42 Å
Li ×1 at 0.5292 0.7228 0.2421; neighbours 5 F at 1.87–2.22 Å
Li ×1 at 0.0085 0.7465 0.2492; neighbours 6 F at 1.99–2.21 Å
Fe ×1 at 0.9986 0.2395 0.7644; neighbours 3 O at 1.95–2.05 Å, 3 F at 2.20–2.40 Å
Fe ×1 at 0.5014 0.2445 0.7288; neighbours 3 O at 1.92–2.06 Å, 3 F at 2.20–2.47 Å
Fe ×1 at 0.6676 0.1941 0.3764; neighbours 1 O at 1.89 Å, 5 F at 1.97–2.35 Å
Fe ×1 at 0.2096 0.2345 0.1287; neighbours 1 O at 1.85 Å, 3 F at 1.96–2.07 Å
Fe ×1 at 0.7683 0.4786 0.9997; neighbours 2 O at 1.92–2.08 Å, 4 F at 2.09–2.26 Å
Fe ×1 at 0.2504 0.5232 0.4921; neighbours 1 O at 1.92 Å, 5 F at 2.01–2.23 Å
Fe ×1 at 0.7201 0.6778 0.6182; neighbours 2 O at 1.92–2.27 Å, 3 F at 2.02–2.13 Å
Fe ×1 at 0.2998 0.8265 0.8757; neighbours 1 O at 1.92 Å, 4 F at 2.05–2.36 Å
O ×1 at 0.2173 0.0276 0.7255; neighbours 3 Fe at 1.92–1.95 Å, 1 Li at 2.00 Å
O ×1 at 0.5059 0.3578 0.5136; neighbours 4 Fe at 1.89–2.27 Å, 1 Li at 2.42 Å
O ×1 at 0.9813 0.2618 0.9911; neighbours 3 Fe at 1.85–2.05 Å, 1 Li at 1.89 Å
O ×1 at 0.7776 0.4675 0.7690; neighbours 4 Fe at 1.92–2.08 Å
F ×1 at 0.6951 0.9574 0.7658; neighbours 3 Fe at 2.11–2.22 Å, 1 Li at 2.31 Å
F ×1 at 0.4813 0.1689 0.9973; neighbours 4 Fe at 2.07–2.47 Å, 1 Li at 2.16 Å
F ×1 at 0.9867 0.2364 0.4988; neighbours 1 Li at 1.94 Å, 3 Fe at 2.09–2.40 Å
F ×1 at 0.2757 0.5376 0.7354; neighbours 4 Fe at 2.08–2.33 Å
F ×1 at 0.7370 0.4949 0.2343; neighbours 2 Li at 1.94–1.99 Å, 2 Fe at 2.13–2.19 Å
F ×1 at 0.2419 0.5318 0.2588; neighbours 2 Li at 1.87–2.00 Å, 2 Fe at 2.06–2.11 Å
F ×1 at 0.0107 0.7313 0.4745; neighbours 2 Li at 1.90–2.04 Å, 2 Fe at 2.01–2.13 Å
F ×1 at 0.0279 0.7838 0.0270; neighbours 2 Li at 2.02–2.06 Å, 2 Fe at 2.09–2.16 Å
F ×1 at 0.5276 0.7061 0.0149; neighbours 2 Li at 1.98–2.05 Å, 2 Fe at 2.05–2.09 Å
F ×1 at 0.5252 0.8345 0.4791; neighbours 3 Fe at 2.02–2.35 Å, 2 Li at 2.22–2.32 Å
F ×1 at 0.7782 0.9747 0.2357; neighbours 3 Li at 1.90–2.05 Å, 1 Fe at 1.97 Å
F ×1 at 0.3000 0.0339 0.2827; neighbours 2 Fe at 1.96–2.35 Å, 2 Li at 2.07–2.21 Å
Volume 76.2 Å³ per formula unit, formation energy -2.278 eV/atom